Relaxed crystal structure (calculated, ±5 kJ/mol per atom)

### La2TiCo16
Space group R3m (No. 160), 57 atoms in the conventional cell
Cell: a = 8.464 Å, c = 12.286 Å
La ×3 at 0.0000 0.0000 0.3450
La ×3 at 0.0000 0.0000 0.6491
Ti ×3 at 0.0000 0.0000 0.9075
Co ×18 at 0.6674 0.6207 0.3343
Co ×9 at 0.3285 0.1643 0.1662
Co ×9 at 0.1698 0.3395 0.4876
Co ×9 at 0.8291 0.6583 0.5112
Co ×3 at 0.0000 0.0000 0.0979
Volume 254.1 Å³ per formula unit, formation energy -138 kJ/mol